Relaxed crystal structures (computed, from a machine-learned potential, ±3 kJ/mol per atom)

### K5YO4
Space group Pbca (No. 61), 80 atoms in the conventional cell
Cell: a = 6.837 Å, b = 20.839 Å, c = 11.894 Å
K ×8 at 0.9076 0.0646 0.4338; neighbours 4 O at 2.55–3.11 Å
K ×8 at 0.3839 0.7506 0.4113; neighbours 4 O at 2.73–2.84 Å
K ×8 at 0.0973 0.4984 0.3316; neighbours 4 O at 2.65–2.91 Å
K ×8 at 0.6179 0.1726 0.3264; neighbours 4 O at 2.63–2.89 Å
K ×8 at 0.4216 0.3616 0.3009; neighbours 6 O at 2.65–3.34 Å
Y ×8 at 0.8277 0.3773 0.4619; neighbours 4 O at 2.12–2.15 Å
O ×8 at 0.1371 0.3798 0.4490; neighbours 1 Y at 2.12 Å, 6 K at 2.59–3.34 Å
O ×8 at 0.7627 0.7900 0.3800; neighbours 1 Y at 2.15 Å, 5 K at 2.66–2.91 Å
O ×8 at 0.6995 0.4535 0.3685; neighbours 1 Y at 2.13 Å, 6 K at 2.55–3.17 Å
O ×8 at 0.2451 0.1241 0.3636; neighbours 1 Y at 2.15 Å, 5 K at 2.63–2.86 Å
Volume 211.8 Å³ per formula unit, formation energy -1853 kJ/mol

### Li4V4O3F9
Space group P1 (No. 1), 20 atoms in the conventional cell
Cell: a = 5.023 Å, b = 5.440 Å, c = 8.889 Å, α = 106.23 °, β = 90.37 °, γ = 117.03 °
Li ×1 at 0.4711 0.9222 0.1445; neighbours 5 F at 1.89–2.37 Å, 1 O at 2.15 Å
Li ×1 at 0.1578 0.3889 0.4006; neighbours 3 F at 1.88–1.92 Å, 1 O at 2.06 Å
Li ×1 at 0.9154 0.8063 0.6286; neighbours 2 O at 1.86–1.91 Å, 1 F at 1.87 Å
Li ×1 at 0.6928 0.3959 0.9062; neighbours 4 F at 1.92–2.28 Å, 2 O at 1.94–2.32 Å
V ×1 at 0.4865 0.0145 0.5012; neighbours 1 O at 2.01 Å, 5 F at 2.07–2.12 Å
V ×1 at 0.0574 0.0271 0.9980; neighbours 2 O at 1.82–1.89 Å, 4 F at 2.04–2.11 Å
V ×1 at 0.7651 0.5302 0.2547; neighbours 2 O at 1.83–1.96 Å, 4 F at 1.97–2.07 Å
V ×1 at 0.2522 0.5382 0.7611; neighbours 1 O at 1.83 Å, 5 F at 1.97–2.02 Å
O ×1 at 0.0476 0.7481 0.8114; neighbours 2 V at 1.83–1.89 Å, 2 Li at 1.91–2.32 Å
O ×1 at 0.4629 0.2578 0.0659; neighbours 2 V at 1.82–1.96 Å, 2 Li at 1.94–2.15 Å
O ×1 at 0.0472 0.7191 0.4350; neighbours 2 V at 1.83–2.01 Å, 2 Li at 1.86–2.06 Å
F ×1 at 0.4672 0.2730 0.3720; neighbours 2 Li at 1.92–2.37 Å, 2 V at 2.05–2.08 Å
F ×1 at 0.5675 0.7780 0.2972; neighbours 1 Li at 1.90 Å, 2 V at 1.97–2.07 Å
F ×1 at 0.9576 0.2608 0.5639; neighbours 1 Li at 1.88 Å, 2 V at 2.00–2.09 Å
F ×1 at 0.9974 0.2668 0.8741; neighbours 1 Li at 1.95 Å, 2 V at 1.99–2.04 Å
F ×1 at 0.0391 0.7522 0.1182; neighbours 2 Li at 1.92–2.28 Å, 2 V at 2.04 Å
F ×1 at 0.5819 0.7644 0.9527; neighbours 2 Li at 1.89–2.25 Å, 2 V at 2.02–2.11 Å
F ×1 at 0.4328 0.2664 0.7105; neighbours 1 Li at 1.92 Å, 2 V at 2.02–2.08 Å
F ×1 at 0.9282 0.2333 0.1918; neighbours 2 Li at 1.92–2.09 Å, 2 V at 2.06 Å
F ×1 at 0.5180 0.7481 0.6276; neighbours 1 Li at 1.87 Å, 2 V at 1.97–2.12 Å
Volume 205.2 Å³ per formula unit, formation energy -5599 kJ/mol